Crystal structures (calculated, from a machine-learned potential, ±0.04 eV per atom)

### Na5U5O18
Space group P2_1/c (No. 14), 112 atoms in the conventional cell
Cell: a = 6.830 Å, b = 19.645 Å, c = 12.641 Å, β = 111.37 °
Na ×4 at 0.7327 0.4505 0.9997; neighbours 8 O at 2.36–2.74 Å
Na ×4 at 0.2358 0.3519 0.4998; neighbours 8 O at 2.36–2.77 Å
Na ×4 at 0.7538 0.4470 0.5076; neighbours 7 O at 2.40–2.69 Å
Na ×4 at 0.7540 0.2472 0.0007; neighbours 8 O at 2.33–2.89 Å
Na ×4 at 0.2632 0.3530 0.0120; neighbours 7 O at 2.32–2.73 Å
U ×4 at 0.2589 0.2430 0.7539; neighbours 7 O at 1.85–2.69 Å
U ×4 at 0.7164 0.3536 0.7505; neighbours 7 O at 1.84–2.44 Å
U ×4 at 0.2154 0.0478 0.7485; neighbours 7 O at 1.84–2.45 Å
U ×4 at 0.2522 0.4507 0.7528; neighbours 6 O at 1.87–2.18 Å
U ×4 at 0.7596 0.1582 0.7545; neighbours 7 O at 1.85–2.71 Å
O ×4 at 0.1579 0.2375 0.5965; neighbours 1 U at 1.86 Å, 3 Na at 2.32–2.70 Å
O ×4 at 0.3570 0.2511 0.9103; neighbours 1 U at 1.85 Å, 3 Na at 2.53–2.60 Å
O ×4 at 0.3492 0.3499 0.7340; neighbours 3 U at 2.13–2.44 Å, 1 Na at 2.77 Å
O ×4 at 0.5992 0.2503 0.7749; neighbours 3 U at 2.18–2.25 Å, 1 Na at 2.66 Å
O ×4 at 0.9474 0.2775 0.7417; neighbours 3 U at 2.18–2.71 Å, 1 Na at 2.89 Å
O ×4 at 0.0991 0.1507 0.7771; neighbours 3 U at 2.19–2.25 Å, 1 Na at 2.62 Å
O ×4 at 0.4449 0.1247 0.7386; neighbours 3 U at 2.19–2.69 Å, 1 Na at 2.71 Å
O ×4 at 0.8362 0.3558 0.9065; neighbours 1 U at 1.84 Å, 3 Na at 2.44–2.73 Å
O ×4 at 0.6045 0.3532 0.5935; neighbours 1 U at 1.85 Å, 3 Na at 2.36–2.68 Å
O ×4 at 0.5782 0.4641 0.7699; neighbours 3 U at 2.17–2.41 Å, 1 Na at 2.72 Å
O ×4 at 0.9255 0.4373 0.7354; neighbours 3 U at 2.18–2.41 Å, 1 Na at 2.69 Å
O ×4 at 0.1020 0.0508 0.5924; neighbours 1 U at 1.84 Å, 3 Na at 2.36–2.73 Å
O ×4 at 0.3398 0.0437 0.9045; neighbours 1 U at 1.84 Å, 3 Na at 2.40–2.65 Å
O ×4 at 0.8461 0.0517 0.7309; neighbours 3 U at 2.13–2.45 Å, 1 Na at 2.74 Å
O ×4 at 0.3456 0.4423 0.9124; neighbours 1 U at 1.89 Å, 3 Na at 2.34–2.53 Å
O ×4 at 0.1610 0.4599 0.5949; neighbours 1 U at 1.87 Å, 3 Na at 2.43–2.60 Å
O ×4 at 0.6635 0.1647 0.5977; neighbours 1 U at 1.85 Å, 3 Na at 2.33–2.70 Å
O ×4 at 0.8548 0.1491 0.9129; neighbours 1 U at 1.87 Å, 3 Na at 2.43–2.46 Å
Volume 394.9 Å³ per formula unit, formation energy -83.13 eV per formula unit

---

### NaUO3
Space group Pnma (No. 62), 20 atoms in the conventional cell
Cell: a = 5.891 Å, b = 8.240 Å, c = 5.737 Å
Na ×4 at 0.0349 0.7500 0.5068; neighbours 8 O at 2.36–2.92 Å
U ×4 at 0.0000 0.5000 0.0000; neighbours 6 O at 2.14 Å
O ×8 at 0.8012 0.9473 0.6960; neighbours 2 U at 2.14 Å, 3 Na at 2.39–2.92 Å
O ×4 at 0.9638 0.7500 0.1011; neighbours 2 U at 2.15 Å, 2 Na at 2.36–2.60 Å
Volume 69.6 Å³ per formula unit, formation energy -15.67 eV per formula unit

---

### Na2U2O7
Space group C2/m (No. 12), 44 atoms in the conventional cell
Cell: a = 12.770 Å, b = 7.768 Å, c = 6.870 Å, β = 111.58 °
Na ×2 at 0.0000 0.0000 0.0000; neighbours 8 O at 2.36–2.80 Å
Na ×2 at 0.0000 0.5000 0.0000; neighbours 6 O at 2.32–2.89 Å
Na ×4 at 0.0000 0.7462 0.5000; neighbours 8 O at 2.43–2.93 Å
U ×4 at 0.7500 0.2500 0.0000; neighbours 6 O at 1.86–2.19 Å
U ×4 at 0.7408 0.5000 0.4567; neighbours 7 O at 1.83–2.52 Å
O ×4 at 0.7107 0.5000 0.1007; neighbours 3 U at 2.18–2.33 Å, 1 Na at 2.52 Å
O ×8 at 0.2556 0.2954 0.3182; neighbours 3 U at 2.19–2.52 Å, 1 Na at 2.93 Å
O ×8 at 0.9047 0.7092 0.1111; neighbours 1 U at 1.86 Å, 3 Na at 2.32–2.80 Å
O ×4 at 0.4149 0.5000 0.6315; neighbours 1 U at 1.85 Å, 3 Na at 2.36–2.57 Å
O ×4 at 0.8950 0.5000 0.5490; neighbours 1 U at 1.83 Å, 3 Na at 2.43–2.89 Å
Volume 158.4 Å³ per formula unit, formation energy -33.55 eV per formula unit

---

### Na3UO4
Space group Cmmm (No. 65), 16 atoms in the conventional cell
Cell: a = 6.723 Å, b = 9.269 Å, c = 3.467 Å
Na ×4 at 0.2500 0.2500 0.0000; neighbours 6 O at 2.33–2.43 Å
Na ×2 at 0.5000 0.0000 0.5000; neighbours 6 O at 2.58–2.63 Å
U ×2 at 0.0000 0.0000 0.5000; neighbours 6 O at 2.01–2.26 Å
O ×4 at 0.5000 0.7165 0.5000; neighbours 1 U at 2.01 Å, 5 Na at 2.43–2.63 Å
O ×4 at 0.7835 0.0000 0.0000; neighbours 2 U at 2.26 Å, 4 Na at 2.33–2.58 Å
Volume 108.0 Å³ per formula unit, formation energy -21.28 eV per formula unit

---

### Na2UO4
Space group Pbca (No. 61), 28 atoms in the conventional cell
Cell: a = 5.744 Å, b = 5.939 Å, c = 11.665 Å
Na ×8 at 0.5067 0.5572 0.8349; neighbours 6 O at 2.29–2.92 Å
U ×4 at 0.5000 0.5000 0.5000; neighbours 6 O at 1.91–2.19 Å
O ×8 at 0.1149 0.4614 0.8475; neighbours 1 U at 1.91 Å, 3 Na at 2.29–2.50 Å
O ×8 at 0.2980 0.7086 0.0500; neighbours 2 U at 2.16–2.19 Å, 3 Na at 2.36–2.92 Å
Volume 99.5 Å³ per formula unit, formation energy -19.81 eV per formula unit

---

### Na2UO4
Space group Pbam (No. 55), 14 atoms in the conventional cell
Cell: a = 5.679 Å, b = 9.653 Å, c = 3.492 Å
Na ×4 at 0.4416 0.1833 0.5000; neighbours 7 O at 2.33–2.68 Å
U ×2 at 0.0000 0.0000 0.0000; neighbours 6 O at 1.91–2.18 Å
O ×4 at 0.3557 0.6786 0.0000; neighbours 1 U at 1.91 Å, 4 Na at 2.43–2.48 Å
O ×4 at 0.2885 0.4456 0.5000; neighbours 2 U at 2.18 Å, 3 Na at 2.33–2.68 Å
Volume 95.7 Å³ per formula unit, formation energy -19.94 eV per formula unit

* * *

Crystal structures (±4 kJ/mol per atom)

Na4UO5
Space group I4/m (No. 87), 20 atoms in the conventional cell
Cell: a = 7.477 Å, c = 4.616 Å
Na ×8; neighbours 6 O at 2.33–2.68 Å
U ×2; neighbours 6 O at 2.01–2.31 Å
O ×8; neighbours 1 U at 2.01 Å, 5 Na at 2.33–2.68 Å
O ×2; neighbours 2 U at 2.31 Å, 4 Na at 2.39 Å
Volume 129.0 Å³ per formula unit, formation energy -2484 kJ/mol
Same arrangement of atoms: Na4NpO5

Na2UO4
Space group Pccn (No. 56), 28 atoms in the conventional cell
Cell: a = 5.871 Å, b = 11.908 Å, c = 5.888 Å
Na ×8; neighbours 6 O at 2.29–2.97 Å
U ×4; neighbours 6 O at 1.91–2.19 Å
O ×8; neighbours 2 U at 2.16–2.19 Å, 3 Na at 2.37–2.97 Å
O ×8; neighbours 1 U at 1.91 Å, 3 Na at 2.29–2.53 Å
Volume 102.9 Å³ per formula unit, formation energy -1899 kJ/mol